E3Ga (P6_3/mmc), E = Sc, Fe, Co, Ni and Cu (calculated, machine-learned potential, ±0.05 eV/atom)

{"compound": "Sc3Ga", "a (Å)": "6.257", "c (Å)": "4.970", "volume per formula unit (Å³)": "84.3", "energy of formation (eV/atom)": "-0.342"}
{"compound": "Fe3Ga", "a (Å)": "5.162", "c (Å)": "4.202", "volume per formula unit (Å³)": "48.5", "energy of formation (eV/atom)": "-0.107"}
{"compound": "Co3Ga", "a (Å)": "5.068", "c (Å)": "4.115", "volume per formula unit (Å³)": "45.8", "energy of formation (eV/atom)": "-0.114"}
{"compound": "Ni3Ga", "a (Å)": "5.049", "c (Å)": "4.068", "volume per formula unit (Å³)": "44.9", "energy of formation (eV/atom)": "-0.323"}
{"compound": "Cu3Ga", "a (Å)": "5.185", "c (Å)": "4.212", "volume per formula unit (Å³)": "49.0", "energy of formation (eV/atom)": "-0.148"}

TAlO2 (P6_3/mmc), T = Cu, Ag and Au (±3 kJ/mol per atom)

compound  a (Å)  c (Å)   T–O distance (Å)  formation energy from the elements (kJ/mol)
CuAlO2    2.844  11.259  1.85              -944
AgAlO2    2.871  12.152  2.08              -878
AuAlO2    2.884  12.107  2.08              -831